Polymorphs of Li4Ni3Fe3O12 (computed, machine-learned potential, ±7 meV/atom)

1) F222, 197.8 Å³ per formula unit, relative energy 29 meV/atom; a = 5.594 Å, b = 8.457 Å, c = 16.727 Å
   Li: 6 O at 1.95–2.35 Å
   Fe: 6 O at 1.86–2.02 Å
   Ni: 6 O at 1.86–2.01 Å
   O: 1 to 2 Ni at 1.86–2.01 Å, 2 Li at 1.95–2.35 Å, 1 to 2 Fe at 1.86–2.02 Å

2) P-1, 202.8 Å³ per formula unit, relative energy 0 meV/atom; a = 5.787 Å, b = 5.841 Å, c = 6.366 Å, α = 104.0 °, β = 102.9 °, γ = 91.1 °
   Li: 6 O at 1.97–2.25 Å
   Fe: 6 O at 1.83–2.08 Å
   Ni: 6 O at 1.89–2.11 Å
   O: 1 to 2 Fe at 1.83–2.08 Å, 1 to 3 Li at 1.97–2.25 Å, 1 to 2 Ni at 1.89–2.11 Å

Polymorphs of MgNi2Fe4O8 (±2 kcal/mol)

1) Cm, 157.1 Å³ per formula unit, relative energy 16.9 kcal/mol; a = 10.337 Å, b = 5.966 Å, c = 6.351 Å, β = 126.7 °
   Mg: 4 O at 1.90–2.01 Å
   Fe: 4 to 6 O at 1.89–2.34 Å
   Ni: 5 O at 1.94–2.13 Å
   O: 2 to 4 Fe at 1.89–2.34 Å, 0 to 1 Mg at 1.90–2.01 Å, 0 to 2 Ni at 1.94–2.13 Å
2) C2/m, 153.0 Å³ per formula unit, relative energy 3.1 kcal/mol; a = 10.049 Å, b = 5.844 Å, c = 6.260 Å, β = 123.7 °
   Mg: 6 O at 2.13 Å
   Fe: 4 to 6 O at 1.83–2.15 Å
   Ni: 6 O at 1.92–2.13 Å
   O: 2 to 3 Fe at 1.83–2.15 Å, 1 to 2 Ni at 1.92–2.13 Å, 0 to 1 Mg at 2.13 Å
3) P-1, 153.5 Å³ per formula unit, relative energy 0.0 kcal/mol; a = 5.835 Å, b = 5.836 Å, c = 6.041 Å, α = 93.6 °, β = 114.3 °, γ = 119.6 °
   Mg: 6 O at 2.05–2.13 Å
   Fe: 4 to 6 O at 1.86–2.20 Å
   Ni: 6 O at 1.95–2.30 Å
   O: 2 to 3 Fe at 1.86–2.20 Å, 1 to 2 Ni at 1.95–2.30 Å, 0 to 1 Mg at 2.05–2.13 Å
4) Imm2, 155.2 Å³ per formula unit, relative energy 8.4 kcal/mol; a = 5.796 Å, b = 6.453 Å, c = 8.301 Å
   Mg: 4 O at 1.93–2.01 Å
   Fe: 5 to 6 O at 1.92–2.26 Å, 0 to 1 Fe at 2.55 Å
   Ni: 6 O at 2.00–2.28 Å
   O: 2 to 3 Fe at 1.92–2.26 Å, 1 to 2 Ni at 2.00–2.28 Å, 0 to 1 Mg at 1.93–2.01 Å

Polymorphs of Li2NiFeO4 (±7 meV/atom)

1) P-1, 69.0 Å³ per formula unit, relative energy 16 meV/atom; a = 2.925 Å, b = 4.987 Å, c = 4.996 Å, α = 108.6 °, β = 91.4 °, γ = 91.0 °
   Li: 6 O at 2.03–2.20 Å
   Fe: 6 O at 1.85–2.14 Å
   Ni: 6 O at 2.03–2.05 Å
   O: 1 to 2 Fe at 1.85–2.14 Å, 1 to 2 Ni at 2.03–2.05 Å, 3 Li at 2.03–2.20 Å
2) Cm, 67.3 Å³ per formula unit, relative energy 1 meV/atom; a = 9.285 Å, b = 4.007 Å, c = 8.026 Å, β = 115.6 °
   Li: 6 O at 2.00–2.36 Å
   Fe: 6 O at 1.97–2.03 Å
   Ni: 6 O at 1.88–2.08 Å
   O: 1 to 2 Ni at 1.88–2.08 Å, 1 to 2 Fe at 1.97–2.03 Å, 3 Li at 2.00–2.36 Å
3) C222_1, 67.5 Å³ per formula unit, relative energy 0 meV/atom; a = 5.689 Å, b = 8.337 Å, c = 5.689 Å
   Li: 6 O at 2.01–2.32 Å
   Fe: 6 O at 1.98–2.02 Å
   Ni: 6 O at 1.89–2.10 Å
   O: 1 to 2 Ni at 1.89–2.10 Å, 1 to 2 Fe at 1.98–2.02 Å, 3 Li at 2.01–2.32 Å

Crystal structure (±0.7 kcal/mol per atom)

### Li2NiFe3O8
Space group C2/m (No. 12), 28 atoms in the conventional cell
Cell: a = 10.068 Å, b = 5.703 Å, c = 5.834 Å, β = 125.08 °
Li ×2 at 0.0000 0.0000 0.5000; neighbours 6 O at 2.09 Å
Li ×2 at 0.0000 0.5000 0.5000; neighbours 6 O at 2.09 Å
Fe ×4 at 0.7500 0.7500 0.0000; neighbours 6 O at 1.85–1.90 Å
Fe ×2 at 0.5000 0.0000 0.0000; neighbours 6 O at 2.00–2.05 Å
Ni ×2 at 0.0000 0.0000 0.0000; neighbours 6 O at 2.01–2.06 Å
O ×8 at 0.0257 0.7483 0.7867; neighbours 2 Fe at 1.85–2.00 Å, 1 Ni at 2.01 Å, 2 Li at 2.09 Å
O ×4 at 0.2523 0.0000 0.7876; neighbours 3 Fe at 1.90–2.05 Å, 1 Li at 2.09 Å
O ×4 at 0.2515 0.5000 0.7901; neighbours 2 Fe at 1.88 Å, 1 Ni at 2.06 Å, 1 Li at 2.09 Å
Volume 137.0 Å³ per formula unit, formation energy -492 kcal/mol

Average voltages against Li, lowest structures at 0 K (±0.13 V)

Ni3FeO8: step Li2Ni3FeO8 to Li4Ni3FeO8; Li per unit of it 2 to 4; voltage against Li metal 3.43 V.

Polymorphs of LiNiFeO4 (±5 kJ/mol)

A) Imma, 65.1 Å³ per formula unit, relative energy 0.0 kJ/mol
   Li: 4 O at 1.92 Å
   Fe: 6 O at 1.87–1.90 Å
   Ni: 6 O at 1.89–2.05 Å
   O: 2 Fe at 1.87 Å, 1 Li at 1.92 Å, 1 Ni at 2.05 Å
   O: 2 Ni at 1.89 Å, 1 Fe at 1.90 Å, 1 Li at 1.92 Å
B) C2/m, 66.6 Å³ per formula unit, relative energy 40.5 kJ/mol
   Li: 6 O at 2.02–2.11 Å
   Li: 6 O at 2.07–2.12 Å
   Fe: 6 O at 1.87 Å
   Ni: 6 O at 1.90–2.12 Å
   Ni: 6 O at 2.01–2.08 Å
   O: 1 Fe at 1.87 Å, 2 Ni at 1.90–2.01 Å, 2 Li at 2.02–2.12 Å
   O: 2 Fe at 1.87 Å, 1 Ni at 2.08 Å, 1 Li at 2.11 Å
   O: 2 Fe at 1.87 Å, 1 Li at 2.07 Å, 1 Ni at 2.12 Å